# Crystal structures (computed, from a machine-learned potential, ±0.03 eV per atom)

### Ba3Mo18O28
Space group P2_1 (No. 4), 98 atoms in the conventional cell
Cell: a = 9.911 Å, b = 9.328 Å, c = 13.159 Å, β = 100.82 °
Ba ×2 at 0.8267 0.0111 0.8555; neighbours 11 O at 2.67–3.04 Å
Ba ×2 at 0.3245 0.4949 0.8313; neighbours 11 O at 2.64–3.04 Å
Ba ×2 at 0.2263 0.4965 0.4296; neighbours 10 O at 2.60–3.17 Å
Mo ×2 at 0.3335 0.1121 0.5008; neighbours 4 O at 2.04–2.06 Å, 7 Mo at 2.67–2.83 Å
Mo ×2 at 0.4438 0.1177 0.9308; neighbours 5 O at 1.93–2.19 Å, 4 Mo at 2.64–2.79 Å
Mo ×2 at 0.3939 0.1125 0.7192; neighbours 4 O at 1.99–2.10 Å, 7 Mo at 2.72–2.82 Å
Mo ×2 at 0.2832 0.1217 0.2843; neighbours 4 O at 2.01–2.09 Å, 7 Mo at 2.70–2.82 Å
Mo ×2 at 0.1772 0.1212 0.8245; neighbours 5 O at 2.04–2.17 Å, 5 Mo at 2.63–2.77 Å
Mo ×2 at 0.2163 0.1278 0.0731; neighbours 5 O at 1.91–2.14 Å, 4 Mo at 2.63–2.78 Å
Mo ×2 at 0.1273 0.1266 0.6212; neighbours 5 O at 2.04–2.11 Å, 5 Mo at 2.63–2.82 Å
Mo ×2 at 0.0653 0.1290 0.3800; neighbours 5 O at 2.04–2.11 Å, 5 Mo at 2.62–2.83 Å
Mo ×2 at 0.0135 0.1316 0.1769; neighbours 5 O at 2.05–2.09 Å, 5 Mo at 2.62–2.78 Å
Mo ×2 at 0.5104 0.3759 0.1619; neighbours 5 O at 1.95–2.10 Å, 4 Mo at 2.60–2.84 Å
Mo ×2 at 0.5706 0.3705 0.3922; neighbours 5 O at 1.97–2.10 Å, 4 Mo at 2.72–2.75 Å
Mo ×2 at 0.6237 0.3729 0.6211; neighbours 5 O at 2.04–2.10 Å, 5 Mo at 2.64–2.85 Å
Mo ×2 at 0.7227 0.3758 0.0721; neighbours 5 O at 1.93–2.11 Å, 4 Mo at 2.60–2.79 Å
Mo ×2 at 0.6795 0.3791 0.8249; neighbours 5 O at 2.04–2.14 Å, 5 Mo at 2.64–2.78 Å
Mo ×2 at 0.7791 0.3809 0.2845; neighbours 4 O at 1.99–2.08 Å, 7 Mo at 2.69–2.84 Å
Mo ×2 at 0.8915 0.3823 0.7185; neighbours 4 O at 2.01–2.09 Å, 7 Mo at 2.71–2.82 Å
Mo ×2 at 0.9482 0.3874 0.9278; neighbours 5 O at 1.89–2.21 Å, 4 Mo at 2.71–2.77 Å
Mo ×2 at 0.8349 0.3877 0.5016; neighbours 4 O at 2.01–2.08 Å, 7 Mo at 2.67–2.85 Å
O ×2 at 0.9358 0.0027 0.2785; neighbours 3 Mo at 2.04 Å, 1 Ba at 2.71 Å
O ×2 at 0.0444 0.9995 0.7212; neighbours 3 Mo at 2.05–2.08 Å, 2 Ba at 3.02 Å
O ×2 at 0.1148 0.0048 0.9504; neighbours 4 Mo at 2.08–2.17 Å, 1 Ba at 2.89 Å
O ×2 at 0.8980 0.0098 0.0618; neighbours 2 Mo at 1.89–2.06 Å, 2 Ba at 2.67–2.83 Å
O ×2 at 0.0044 0.0195 0.4996; neighbours 3 Mo at 2.01–2.08 Å, 1 Ba at 2.63 Å
O ×2 at 0.6140 0.2456 0.2769; neighbours 3 Mo at 2.02–2.06 Å, 1 Ba at 2.86 Å
O ×2 at 0.2823 0.2371 0.9478; neighbours 3 Mo at 2.00–2.14 Å, 1 Ba at 2.92 Å
O ×2 at 0.7386 0.2336 0.7244; neighbours 3 Mo at 2.05 Å, 2 Ba at 2.74–3.06 Å
O ×2 at 0.3952 0.2448 0.3939; neighbours 3 Mo at 2.01–2.10 Å, 1 Ba at 2.97 Å
O ×2 at 0.4566 0.2334 0.6124; neighbours 3 Mo at 1.99–2.09 Å
O ×2 at 0.5633 0.2445 0.0569; neighbours 3 Mo at 1.98–2.19 Å, 1 Ba at 2.86 Å
O ×2 at 0.3380 0.2474 0.1667; neighbours 3 Mo at 1.91–2.10 Å, 1 Ba at 2.94 Å
O ×2 at 0.5078 0.2441 0.8342; neighbours 3 Mo at 1.93–2.14 Å, 1 Ba at 2.96 Å
O ×2 at 0.1726 0.2479 0.5020; neighbours 3 Mo at 2.04–2.07 Å, 1 Ba at 2.60 Å
O ×2 at 0.6736 0.2465 0.5013; neighbours 3 Mo at 1.97–2.10 Å, 1 Ba at 2.63 Å
O ×2 at 0.0037 0.2509 0.8326; neighbours 3 Mo at 1.94–2.12 Å, 1 Ba at 2.89 Å
O ×2 at 0.8354 0.2520 0.1703; neighbours 3 Mo at 1.93–2.08 Å, 1 Ba at 2.87 Å
O ×2 at 0.0608 0.2581 0.0571; neighbours 3 Mo at 1.94–2.21 Å, 1 Ba at 2.77 Å
O ×2 at 0.9490 0.2542 0.6115; neighbours 3 Mo at 2.01–2.11 Å, 1 Ba at 2.96 Å
O ×2 at 0.8952 0.2599 0.3906; neighbours 3 Mo at 1.99–2.11 Å
O ×2 at 0.2432 0.2606 0.7251; neighbours 3 Mo at 2.04 Å, 1 Ba at 2.64 Å
O ×2 at 0.7854 0.2654 0.9487; neighbours 3 Mo at 2.03–2.11 Å, 1 Ba at 2.74 Å
O ×2 at 0.1311 0.2734 0.2805; neighbours 3 Mo at 2.06–2.09 Å, 2 Ba at 2.89–2.93 Å
O ×2 at 0.4994 0.4824 0.5005; neighbours 3 Mo at 2.00–2.08 Å, 1 Ba at 2.70 Å
O ×2 at 0.3979 0.4906 0.0536; neighbours 2 Mo at 1.95 Å, 2 Ba at 2.72–2.88 Å
O ×2 at 0.5456 0.4990 0.7227; neighbours 3 Mo at 2.04–2.06 Å, 1 Ba at 2.83 Å
O ×2 at 0.6195 0.4971 0.9489; neighbours 4 Mo at 2.08–2.14 Å, 1 Ba at 3.04 Å
O ×2 at 0.4389 0.4792 0.2776; neighbours 3 Mo at 2.04–2.07 Å, 2 Ba at 2.89–3.17 Å
Volume 597.5 Å³ per formula unit, formation energy -101.73 eV per formula unit

### BaMo6O10
Space group Pnma (No. 62), 68 atoms in the conventional cell
Cell: a = 10.070 Å, b = 8.592 Å, c = 9.199 Å
Ba ×4 at 0.3966 0.2500 0.0032; neighbours 12 O at 2.75–2.99 Å
Mo ×8 at 0.2134 0.5956 0.8853; neighbours 5 O at 1.92–2.14 Å, 4 Mo at 2.65–2.79 Å
Mo ×4 at 0.7235 0.2500 0.8721; neighbours 5 O at 1.99–2.16 Å, 4 Mo at 2.67–2.75 Å
Mo ×8 at 0.0418 0.5865 0.1164; neighbours 5 O at 2.03–2.14 Å, 6 Mo at 2.69–2.89 Å
Mo ×4 at 0.0301 0.2500 0.1195; neighbours 5 O at 2.02–2.15 Å, 6 Mo at 2.69–2.89 Å
O ×8 at 0.3673 0.5899 0.0078; neighbours 2 Mo at 1.92–1.99 Å, 2 Ba at 2.75–2.94 Å
O ×4 at 0.0436 0.2500 0.7548; neighbours 3 Mo at 2.03–2.16 Å, 1 Ba at 2.80 Å
O ×8 at 0.8577 0.5922 0.0016; neighbours 4 Mo at 2.05–2.14 Å, 1 Ba at 2.90 Å
O ×8 at 0.6997 0.5831 0.2453; neighbours 3 Mo at 2.00–2.14 Å, 1 Ba at 2.87 Å
O ×4 at 0.2059 0.2500 0.2529; neighbours 3 Mo at 1.98–2.15 Å, 1 Ba at 2.99 Å
O ×8 at 0.4488 0.0831 0.2533; neighbours 3 Mo at 2.02–2.11 Å, 1 Ba at 2.76 Å
Volume 199.0 Å³ per formula unit, formation energy -35.76 eV per formula unit

### BaMo4O7
Space group P1 (No. 1), 24 atoms in the conventional cell
Cell: a = 6.079 Å, b = 6.246 Å, c = 10.460 Å, α = 90.01 °, β = 90.13 °, γ = 116.54 °
Ba ×1 at 0.7173 0.4309 0.5328; neighbours 10 O at 2.50–3.59 Å
Ba ×1 at 0.2832 0.5673 0.0326; neighbours 10 O at 2.50–3.61 Å
Mo ×1 at 0.3639 0.1683 0.8051; neighbours 4 O at 1.92–2.35 Å, 3 Mo at 2.67–2.74 Å
Mo ×1 at 0.2249 0.8829 0.3199; neighbours 4 O at 1.90–2.37 Å, 2 Mo at 2.66–2.70 Å
Mo ×1 at 0.2113 0.4501 0.3593; neighbours 5 O at 1.86–2.31 Å, 2 Mo at 2.67–2.70 Å
Mo ×1 at 0.7889 0.5504 0.8587; neighbours 5 O at 1.85–2.31 Å, 2 Mo at 2.68–2.70 Å
Mo ×1 at 0.7759 0.1171 0.8194; neighbours 4 O at 1.90–2.37 Å, 2 Mo at 2.67–2.70 Å
Mo ×1 at 0.6360 0.8309 0.3059; neighbours 4 O at 1.91–2.34 Å, 3 Mo at 2.66–2.74 Å
Mo ×1 at 0.0721 0.0619 0.5913; neighbours 4 O at 1.91–2.13 Å, 1 Mo at 2.74 Å
Mo ×1 at 0.9257 0.9398 0.0919; neighbours 4 O at 1.91–2.14 Å, 1 Mo at 2.74 Å
O ×1 at 0.1278 0.1518 0.9327; neighbours 3 Mo at 1.93–2.37 Å, 1 Ba at 2.55 Å
O ×1 at 0.3123 0.1580 0.4345; neighbours 3 Mo at 1.96–2.31 Å, 1 Ba at 2.50 Å
O ×1 at 0.1035 0.3765 0.5269; neighbours 2 Mo at 1.86–2.00 Å, 2 Ba at 2.52–3.59 Å
O ×1 at 0.9015 0.6285 0.0253; neighbours 2 Mo at 1.85–2.01 Å, 2 Ba at 2.52–3.61 Å
O ×1 at 0.6864 0.8424 0.9342; neighbours 3 Mo at 1.96–2.31 Å, 1 Ba at 2.50 Å
O ×1 at 0.8734 0.8457 0.4336; neighbours 3 Mo at 1.94–2.37 Å, 1 Ba at 2.55 Å
O ×1 at 0.9970 0.1526 0.2341; neighbours 3 Mo at 1.91–2.34 Å, 1 Ba at 3.19 Å
O ×1 at 0.0005 0.8471 0.7321; neighbours 3 Mo at 1.91–2.35 Å, 1 Ba at 3.17 Å
O ×1 at 0.9984 0.4429 0.7736; neighbours 2 Mo at 1.91–1.93 Å, 2 Ba at 3.02–3.12 Å
O ×1 at 0.4836 0.5094 0.2423; neighbours 2 Mo at 1.91–1.96 Å, 2 Ba at 2.61–3.48 Å
O ×1 at 0.4790 0.9780 0.1955; neighbours 2 Mo at 1.90–1.97 Å, 1 Ba at 2.86 Å
O ×1 at 0.5200 0.0203 0.6953; neighbours 2 Mo at 1.90–1.97 Å, 1 Ba at 2.86 Å
O ×1 at 0.0018 0.5576 0.2736; neighbours 2 Mo at 1.91–1.93 Å, 2 Ba at 3.04–3.13 Å
O ×1 at 0.5156 0.4895 0.7415; neighbours 2 Mo at 1.92–1.96 Å, 2 Ba at 2.61–3.48 Å
Volume 177.7 Å³ per formula unit, formation energy -19.28 eV per formula unit

### BaMo4O8
Space group C2/m (No. 12), 26 atoms in the conventional cell
Cell: a = 9.066 Å, b = 8.342 Å, c = 4.254 Å, β = 110.35 °
Ba ×2 at 0.0000 0.0000 0.5000; neighbours 12 O at 2.71–2.92 Å
Mo ×4 at 0.5000 0.1598 0.0000; neighbours 6 O at 2.01–2.13 Å, 3 Mo at 2.63–2.67 Å
Mo ×4 at 0.3163 0.0000 0.2494; neighbours 6 O at 1.90–2.16 Å, 2 Mo at 2.63 Å
O ×8 at 0.6591 0.3381 0.1359; neighbours 2 Mo at 1.90–2.01 Å, 2 Ba at 2.80–2.92 Å
O ×4 at 0.5000 0.1591 0.5000; neighbours 4 Mo at 2.11–2.13 Å, 1 Ba at 2.84 Å
O ×4 at 0.3185 0.0000 0.7580; neighbours 4 Mo at 2.09–2.16 Å, 1 Ba at 2.71 Å
Volume 150.8 Å³ per formula unit, formation energy -27.89 eV per formula unit

### BaMo2P2O12
Space group P2_1/c (No. 14), 34 atoms in the conventional cell
Cell: a = 6.369 Å, b = 7.113 Å, c = 9.900 Å, β = 95.47 °
Ba ×2 at 0.0000 0.0000 0.0000; neighbours 12 O at 2.71–3.56 Å
Mo ×4 at 0.2764 0.9651 0.6752; neighbours 6 O at 1.70–2.21 Å
P ×4 at 0.2341 0.5510 0.8426; neighbours 4 O at 1.52–1.54 Å
O ×4 at 0.7856 0.3372 0.0280; neighbours 1 P at 1.52 Å, 1 Mo at 2.21 Å, 1 Ba at 2.79 Å
O ×4 at 0.7473 0.1737 0.7825; neighbours 1 P at 1.53 Å, 1 Mo at 2.12 Å, 1 Ba at 2.84 Å
O ×4 at 0.4302 0.4224 0.8597; neighbours 1 P at 1.54 Å, 1 Mo at 1.96 Å
O ×4 at 0.2356 0.1818 0.6041; neighbours 1 Mo at 1.70 Å, 1 Ba at 2.85 Å
O ×4 at 0.6753 0.5177 0.6574; neighbours 1 Mo at 1.70 Å, 1 Ba at 2.71 Å
O ×4 at 0.0403 0.4224 0.8113; neighbours 1 P at 1.54 Å, 1 Mo at 2.06 Å, 2 Ba at 3.12–3.56 Å
Volume 223.2 Å³ per formula unit, formation energy -42.19 eV per formula unit

### BaMo2P4O14
Space group C2/c (No. 15), 84 atoms in the conventional cell
Cell: a = 10.802 Å, b = 10.583 Å, c = 9.790 Å, β = 103.55 °
Ba ×4 at 0.2500 0.7500 0.5000; neighbours 12 O at 2.79–3.33 Å
Mo ×4 at 0.5000 0.5000 0.0000; neighbours 6 O at 2.08–2.10 Å
Mo ×4 at 0.5000 0.9502 0.2500; neighbours 6 O at 2.08–2.12 Å
P ×8 at 0.7763 0.0454 0.1994; neighbours 4 O at 1.50–1.61 Å
P ×8 at 0.5552 0.1915 0.0592; neighbours 4 O at 1.50–1.59 Å
O ×8 at 0.8660 0.0856 0.3354; neighbours 1 P at 1.51 Å, 1 Mo at 2.10 Å, 1 Ba at 2.85 Å
O ×8 at 0.6845 0.9399 0.2122; neighbours 1 P at 1.52 Å, 1 Mo at 2.11 Å, 1 Ba at 3.09 Å
O ×8 at 0.8385 0.0135 0.0816; neighbours 1 P at 1.50 Å, 1 Mo at 2.09 Å, 1 Ba at 2.99 Å
O ×8 at 0.6919 0.1715 0.1618; neighbours 2 P at 1.59–1.61 Å, 1 Ba at 3.33 Å
O ×8 at 0.5636 0.8192 0.4090; neighbours 1 P at 1.50 Å, 1 Mo at 2.08 Å
O ×8 at 0.4620 0.9029 0.5986; neighbours 1 P at 1.53 Å, 1 Mo at 2.12 Å, 1 Ba at 2.79 Å
O ×8 at 0.5146 0.6776 0.5940; neighbours 1 P at 1.52 Å, 1 Mo at 2.08 Å, 1 Ba at 2.89 Å
Volume 272.0 Å³ per formula unit, formation energy -52.12 eV per formula unit